Na6YTa3Si6O24 polymorphs (computed, from a machine-learned potential, ±6 kcal/mol)

1) P1, 516.4 Å³ per formula unit, relative energy 0.0 kcal/mol; a = 8.959 Å, b = 8.977 Å, c = 9.004 Å, α = 60.2 °, β = 60.2 °, γ = 60.7 °
   Na: 6 to 8 O at 2.28–2.99 Å
   Y: 6 O at 2.15–2.33 Å
   Ta: 6 O at 1.88–2.07 Å
   Si: 4 O at 1.58–1.67 Å
   O: 1 Si at 1.58–1.67 Å, 0 to 1 Ta at 1.88–2.07 Å, 0 to 3 Na at 2.28–2.99 Å, 0 to 1 Y at 2.15–2.33 Å

2) P1, 516.2 Å³ per formula unit, relative energy 6.1 kcal/mol; a = 8.998 Å, b = 9.009 Å, c = 22.039 Å, α = 89.7 °, β = 89.9 °, γ = 60.1 °
   Na: 6 to 8 O at 2.29–3.03 Å
   Y: 6 O at 2.12–2.31 Å
   Ta: 6 O at 1.88–2.05 Å
   Si: 4 O at 1.58–1.68 Å
   O: 1 Si at 1.58–1.68 Å, 0 to 1 Y at 2.12–2.31 Å, 0 to 3 Na at 2.29–3.03 Å, 0 to 1 Ta at 1.88–2.05 Å


Na6ZnZr3Si2P4O24 polymorphs (±7 meV/atom)

A) P1, 515.6 Å³ per formula unit, relative energy 4 meV/atom
   Na: 6 to 8 O at 2.28–3.04 Å
   Zr: 6 O at 1.97–2.19 Å
   Zn: 5 O at 2.00–2.18 Å
   Si: 4 O at 1.58–1.64 Å
   P: 4 O at 1.50–1.56 Å
   O: 0 to 1 Si at 1.58–1.64 Å, 0 to 1 Zr at 1.97–2.19 Å, 0 to 3 Na at 2.28–3.04 Å, 0 to 1 P at 1.50–1.56 Å, 0 to 1 Zn at 2.00–2.18 Å
B) P1, 520.4 Å³ per formula unit, relative energy 0 meV/atom
   Na: 5 to 8 O at 2.25–3.03 Å
   Zr: 6 O at 1.97–2.21 Å
   Zn: 5 to 6 O at 1.93–2.34 Å
   Si: 4 O at 1.58–1.65 Å
   P: 4 O at 1.49–1.58 Å
   O: 0 to 1 P at 1.49–1.58 Å, 0 to 1 Zn at 1.93–2.34 Å, 0 to 3 Na at 2.25–3.03 Å, 0 to 1 Zr at 1.97–2.21 Å, 0 to 1 Si at 1.58–1.65 Å